Relaxed crystal structures (calculated, ±1.2 kcal/mol per atom)

### Cr4Fe2O19
Space group P-1 (No. 2), 50 atoms in the conventional cell
Cell: a = 5.349 Å, b = 9.838 Å, c = 12.703 Å, α = 90.89 °, β = 92.95 °, γ = 91.78 °
Cr ×2; neighbours 4 O at 1.57–1.76 Å
Cr ×2; neighbours 4 O at 1.57–1.74 Å
Cr ×2; neighbours 4 O at 1.58–1.80 Å
Cr ×2; neighbours 4 O at 1.58–1.82 Å
Fe ×1; neighbours 6 O at 1.63–1.93 Å
Fe ×1; neighbours 6 O at 1.63–1.93 Å
Fe ×2; neighbours 6 O at 1.62–2.02 Å
O ×2; neighbours 1 Cr at 1.66 Å, 1 Fe at 1.93 Å
O ×2; neighbours 1 Cr at 1.67 Å, 1 Fe at 1.93 Å
O ×2; neighbours 1 Cr at 1.66 Å, 1 Fe at 1.92 Å
O ×2; neighbours 1 Cr at 1.68 Å, 1 Fe at 1.93 Å
O ×2; neighbours 1 Cr at 1.57 Å
O ×2; neighbours 1 Cr at 1.57 Å
O ×2; neighbours 1 Cr at 1.76 Å, 1 Fe at 1.90 Å
O ×2; neighbours 1 Cr at 1.74 Å, 1 Fe at 1.85 Å
O ×2; neighbours 2 Cr at 1.73–1.80 Å
O ×2; neighbours 1 Cr at 1.58 Å
O ×2; neighbours 1 Cr at 1.58 Å
O ×2; neighbours 1 Cr at 1.72 Å, 1 Fe at 1.86 Å
O ×2; neighbours 1 Fe at 1.76 Å, 1 Cr at 1.82 Å
O ×2; neighbours 1 Cr at 1.58 Å
O ×2; neighbours 1 Cr at 1.58 Å
O ×2; neighbours 1 Fe at 1.63 Å
O ×2; neighbours 1 Fe at 1.63 Å
O ×2; neighbours 1 Fe at 1.62 Å
O ×2; neighbours 1 Fe at 2.02 Å
Volume 333.6 Å³ per formula unit, formation energy -563 kcal/mol

---

### Rb2KCuF6
Space group Fm-3m (No. 225), 40 atoms in the conventional cell
Cell: a = 8.685 Å
K ×4; neighbours 6 F at 2.47 Å
Rb ×8; neighbours 12 F at 3.09 Å
Cu ×4; neighbours 6 F at 1.87 Å
F ×24; neighbours 1 Cu at 1.87 Å, 1 K at 2.47 Å, 4 Rb at 3.09 Å
Volume 163.8 Å³ per formula unit, formation energy -574 kcal/mol

---

### KSbNO3F3
Space group Pbca (No. 61), 72 atoms in the conventional cell
Cell: a = 7.760 Å, b = 7.781 Å, c = 17.895 Å
K ×8; neighbours 8 F at 2.67–3.38 Å, 3 O at 2.89–3.33 Å
Sb ×8; neighbours 3 F at 1.94–1.97 Å
N ×8; neighbours 3 O at 1.24–1.28 Å
O ×8; neighbours 1 N at 1.24 Å, 1 K at 2.89 Å
O ×8; neighbours 1 N at 1.24 Å, 1 K at 2.93 Å
O ×8; neighbours 1 N at 1.28 Å, 1 K at 3.33 Å
F ×8; neighbours 1 Sb at 1.94 Å, 3 K at 2.68–3.38 Å
F ×8; neighbours 1 Sb at 1.94 Å, 2 K at 2.72 Å
F ×8; neighbours 1 Sb at 1.97 Å, 3 K at 2.67–3.25 Å
Volume 135.1 Å³ per formula unit, formation energy -348 kcal/mol

---

### MnCuSb
Space group F-43m (No. 216), 12 atoms in the conventional cell
Cell: a = 6.093 Å
Mn ×4; neighbours 4 Cu at 2.64 Å, 6 Sb at 3.05 Å
Cu ×4; neighbours 4 Mn at 2.64 Å, 4 Sb at 2.64 Å
Sb ×4; neighbours 4 Cu at 2.64 Å, 6 Mn at 3.05 Å
Volume 56.6 Å³ per formula unit, formation energy -9 kcal/mol

---

### BaMg14FeO16
Space group P1 (No. 1), 32 atoms in the conventional cell
Cell: a = 4.125 Å, b = 8.232 Å, c = 10.863 Å, α = 90.98 °, β = 90.18 °, γ = 90.00 °
Ba ×1; neighbours 5 O at 2.46–2.84 Å
Mg ×1; neighbours 6 O at 2.01–2.15 Å
Mg ×1; neighbours 6 O at 1.99–2.35 Å
Mg ×1; neighbours 5 O at 2.02–2.09 Å
Mg ×1; neighbours 5 O at 2.02–2.08 Å
Mg ×1; neighbours 6 O at 2.06–2.25 Å
Mg ×1; neighbours 6 O at 2.06–2.22 Å
Mg ×1; neighbours 6 O at 2.06–2.17 Å
Mg ×1; neighbours 6 O at 2.06–2.28 Å
Mg ×1; neighbours 5 O at 2.06–2.09 Å
Mg ×1; neighbours 5 O at 2.01–2.08 Å
Mg ×1; neighbours 6 O at 2.05–2.22 Å
Mg ×1; neighbours 6 O at 2.05–2.22 Å
Mg ×1; neighbours 5 O at 2.03–2.10 Å
Mg ×1; neighbours 5 O at 2.04–2.10 Å
Fe ×1; neighbours 5 O at 1.96–2.55 Å
O ×1; neighbours 5 Mg at 2.01–2.08 Å, 1 Fe at 2.55 Å
O ×1; neighbours 5 Mg at 1.99–2.07 Å
O ×1; neighbours 5 Mg at 2.03–2.15 Å
O ×1; neighbours 5 Mg at 2.08–2.35 Å, 1 Ba at 2.84 Å
O ×1; neighbours 6 Mg at 2.02–2.12 Å
O ×1; neighbours 6 Mg at 2.02–2.13 Å
O ×1; neighbours 5 Mg at 2.05–2.25 Å
O ×1; neighbours 5 Mg at 2.05–2.22 Å
O ×1; neighbours 3 Mg at 2.04–2.16 Å, 2 Fe at 2.08 Å
O ×1; neighbours 3 Mg at 2.08–2.14 Å, 2 Ba at 2.46 Å
O ×1; neighbours 6 Mg at 2.06–2.17 Å
O ×1; neighbours 6 Mg at 2.01–2.28 Å
O ×1; neighbours 1 Fe at 1.96 Å, 3 Mg at 2.07–2.19 Å, 1 Ba at 2.56 Å
O ×1; neighbours 1 Fe at 1.96 Å, 3 Mg at 2.07–2.20 Å, 1 Ba at 2.56 Å
O ×1; neighbours 6 Mg at 2.03–2.22 Å
O ×1; neighbours 6 Mg at 2.04–2.22 Å
Volume 368.8 Å³ per formula unit, formation energy -2115 kcal/mol

---

### Na3LaSiGeP2O12
Space group Cc (No. 9), 240 atoms in the conventional cell
Cell: a = 15.454 Å, b = 8.788 Å, c = 23.015 Å, β = 96.14 °
Na ×4; neighbours 7 O at 2.17–2.99 Å
Na ×4; neighbours 7 O at 2.38–2.85 Å
Na ×4; neighbours 7 O at 2.24–3.01 Å
Na ×4; neighbours 6 O at 2.23–2.67 Å
Na ×4; neighbours 7 O at 2.31–2.93 Å
Na ×4; neighbours 6 O at 2.32–2.54 Å
Na ×4; neighbours 6 O at 2.24–2.59 Å
Na ×4; neighbours 7 O at 2.26–2.80 Å
Na ×4; neighbours 7 O at 2.23–3.01 Å
La ×4; neighbours 7 O at 2.27–2.79 Å
La ×4; neighbours 7 O at 2.29–2.76 Å
La ×4; neighbours 8 O at 2.35–2.89 Å
Si ×4; neighbours 4 O at 1.57–1.72 Å
Si ×4; neighbours 4 O at 1.58–1.72 Å
Si ×4; neighbours 4 O at 1.59–1.69 Å
Ge ×4; neighbours 4 O at 1.72–1.77 Å
Ge ×4; neighbours 5 O at 1.80–1.91 Å
Ge ×4; neighbours 5 O at 1.79–1.89 Å
P ×4; neighbours 4 O at 1.52–1.56 Å
P ×4; neighbours 4 O at 1.50–1.61 Å
P ×4; neighbours 4 O at 1.49–1.60 Å
P ×4; neighbours 4 O at 1.50–1.59 Å
P ×4; neighbours 4 O at 1.49–1.56 Å
P ×4; neighbours 4 O at 1.51–1.57 Å
O ×4; neighbours 1 P at 1.54 Å, 2 Na at 2.40–2.45 Å, 1 La at 2.53 Å
O ×4; neighbours 1 P at 1.51 Å, 1 La at 2.61 Å, 2 Na at 2.63–2.65 Å
O ×4; neighbours 1 Si at 1.57 Å, 1 Na at 2.23 Å, 1 La at 2.27 Å
O ×4; neighbours 1 Si at 1.72 Å, 1 Ge at 1.76 Å, 1 Na at 2.59 Å
O ×4; neighbours 1 P at 1.61 Å, 1 Ge at 1.77 Å, 1 La at 2.79 Å, 1 Na at 2.85 Å
O ×4; neighbours 1 P at 1.52 Å, 1 Na at 2.34 Å, 1 La at 2.76 Å
O ×4; neighbours 1 P at 1.52 Å, 1 Na at 2.25 Å, 1 La at 2.29 Å
O ×4; neighbours 1 Si at 1.59 Å, 1 La at 2.29 Å, 1 Na at 2.31 Å
O ×4; neighbours 1 P at 1.52 Å, 1 La at 2.40 Å, 1 Na at 2.42 Å
O ×4; neighbours 1 P at 1.59 Å, 1 Ge at 1.82 Å, 1 La at 2.89 Å
O ×4; neighbours 1 Si at 1.67 Å, 1 Ge at 1.80 Å, 1 Na at 2.81 Å
O ×4; neighbours 1 P at 1.49 Å, 3 Na at 2.22–2.51 Å
O ×4; neighbours 1 P at 1.49 Å, 1 Na at 2.23 Å, 1 La at 2.42 Å
O ×4; neighbours 1 P at 1.52 Å, 2 Na at 2.24–2.55 Å, 1 La at 2.55 Å
O ×4; neighbours 1 Si at 1.59 Å, 3 Na at 2.44–2.91 Å, 1 La at 2.44 Å
O ×4; neighbours 1 Si at 1.69 Å, 1 Ge at 1.79 Å, 1 Na at 2.93 Å
O ×4; neighbours 1 P at 1.53 Å, 1 La at 2.49 Å, 1 Na at 2.51 Å
O ×4; neighbours 1 P at 1.56 Å, 1 Ge at 1.88 Å, 1 Na at 2.23 Å
O ×4; neighbours 1 Si at 1.60 Å, 1 La at 2.27 Å, 2 Na at 2.43–2.99 Å
O ×4; neighbours 1 P at 1.51 Å, 2 Na at 2.29–2.83 Å, 1 La at 2.43 Å
O ×4; neighbours 1 P at 1.53 Å, 3 Na at 2.43–3.01 Å, 1 La at 2.66 Å
O ×4; neighbours 1 P at 1.60 Å, 1 Ge at 1.75 Å, 1 Na at 2.36 Å
O ×4; neighbours 1 Ge at 1.72 Å, 1 Si at 1.72 Å, 2 Na at 2.54–2.84 Å
O ×4; neighbours 1 P at 1.50 Å, 3 Na at 2.17–2.41 Å
O ×4; neighbours 1 Si at 1.59 Å, 2 Na at 2.38–2.41 Å, 1 La at 2.40 Å
O ×4; neighbours 1 P at 1.50 Å, 2 Na at 2.41–2.90 Å, 1 La at 2.49 Å
O ×4; neighbours 1 P at 1.54 Å, 3 Na at 2.30–2.80 Å, 1 La at 2.68 Å
O ×4; neighbours 1 P at 1.56 Å, 1 Ge at 1.84 Å, 1 Na at 2.60 Å
O ×4; neighbours 1 P at 1.57 Å, 1 Ge at 1.91 Å, 2 Na at 2.26–2.51 Å
O ×4; neighbours 1 Si at 1.68 Å, 1 Ge at 1.81 Å, 2 Na at 2.39–2.85 Å
O ×4; neighbours 1 P at 1.53 Å, 2 Na at 2.24–2.30 Å, 1 La at 2.59 Å
O ×4; neighbours 1 Si at 1.58 Å, 1 Na at 2.33 Å, 1 La at 2.35 Å
O ×4; neighbours 1 P at 1.50 Å, 2 Na at 2.32–2.71 Å, 1 La at 2.36 Å
O ×4; neighbours 1 P at 1.56 Å, 1 Ge at 1.85 Å, 2 Na at 2.33–2.93 Å
O ×4; neighbours 1 P at 1.55 Å, 1 Ge at 1.89 Å, 1 Na at 3.01 Å
O ×4; neighbours 1 Si at 1.70 Å, 1 Ge at 1.81 Å, 3 Na at 2.57–2.76 Å
Volume 259.0 Å³ per formula unit, formation energy -1230 kcal/mol

* * *

Relaxed crystal structures (±0.05 eV per atom)

### Zr5Ga4
Space group P6_3/mcm (No. 193), 18 atoms in the conventional cell
Cell: a = 8.332 Å, c = 5.740 Å
Zr ×4; neighbours 8 Zr at 2.87–3.36 Å, 6 Ga at 2.98 Å
Zr ×6; neighbours 7 Ga at 2.72–2.99 Å, 10 Zr at 3.36–4.00 Å
Ga ×2; neighbours 6 Zr at 2.72 Å, 2 Ga at 2.87 Å
Ga ×6; neighbours 9 Zr at 2.83–2.99 Å
Volume 172.5 Å³ per formula unit, formation energy -5.63 eV per formula unit

### Rb2KScCl6
Space group Fm-3m (No. 225), 40 atoms in the conventional cell
Cell: a = 10.713 Å
K ×4; neighbours 6 Cl at 2.89 Å
Rb ×8; neighbours 12 Cl at 3.79 Å
Sc ×4; neighbours 6 Cl at 2.46 Å
Cl ×24; neighbours 1 Sc at 2.46 Å, 1 K at 2.89 Å, 4 Rb at 3.79 Å
Volume 307.4 Å³ per formula unit, formation energy -23.76 eV per formula unit